## Relaxed crystal structures (calculated, machine-learned potential, ±0.05 eV per atom)

Pr2IrRh
Space group Fm-3m (No. 225), 16 atoms in the conventional cell
Cell: a = 6.995 Å
Pr ×8 at 0.7500 0.2500 0.2500; neighbours 4 Ir at 3.03 Å, 4 Rh at 3.03 Å, 18 Pr at 3.50–4.95 Å
Ir ×4 at 0.0000 0.0000 0.0000; neighbours 8 Pr at 3.03 Å, 6 Rh at 3.50 Å
Rh ×4 at 0.5000 0.0000 0.0000; neighbours 8 Pr at 3.03 Å, 6 Ir at 3.50 Å
Volume 85.6 Å³ per formula unit, formation energy -2.55 eV per formula unit

MgV8O8F8
Space group P1 (No. 1), 25 atoms in the conventional cell
Cell: a = 4.795 Å, b = 5.600 Å, c = 10.149 Å, α = 84.93 °, β = 89.45 °, γ = 89.17 °
Mg ×1 at 0.0018 0.7509 0.2596; neighbours 3 F at 1.91–2.15 Å, 3 O at 1.96–2.05 Å
V ×1 at 0.5247 0.2541 0.7317; neighbours 3 O at 1.86–1.99 Å, 3 F at 2.06–2.15 Å
V ×1 at 0.4756 0.5088 0.0081; neighbours 3 O at 1.93–2.03 Å, 3 F at 2.02–2.14 Å
V ×1 at 0.4920 0.7500 0.2613; neighbours 3 O at 1.97–2.05 Å, 3 F at 2.04–2.11 Å, 1 V at 2.72 Å
V ×1 at 0.5089 0.9828 0.4848; neighbours 3 O at 2.04–2.11 Å, 3 F at 2.08–2.09 Å, 1 V at 2.72 Å
V ×1 at 0.0156 0.7518 0.7629; neighbours 3 O at 1.93–2.02 Å, 3 F at 2.06–2.08 Å, 1 V at 2.72 Å
V ×1 at 0.9752 0.2555 0.2316; neighbours 3 O at 1.87–1.99 Å, 3 F at 2.02–2.13 Å
V ×1 at 0.0217 0.4712 0.5250; neighbours 3 O at 1.84–2.01 Å, 3 F at 2.04–2.27 Å
V ×1 at 0.9889 0.0201 0.9739; neighbours 3 O at 1.87–2.04 Å, 3 F at 2.01–2.18 Å, 1 V at 2.72 Å
O ×1 at 0.2058 0.4747 0.6827; neighbours 3 V at 1.84–2.02 Å
O ×1 at 0.2178 0.7426 0.9266; neighbours 3 V at 1.93–1.98 Å
O ×1 at 0.2537 0.5057 0.1767; neighbours 3 V at 1.99–2.05 Å, 1 Mg at 2.05 Å
O ×1 at 0.2435 0.7213 0.4179; neighbours 3 V at 1.97–2.11 Å, 1 Mg at 1.98 Å
O ×1 at 0.7043 0.2623 0.5682; neighbours 3 V at 1.86–2.08 Å
O ×1 at 0.7499 0.9995 0.3174; neighbours 3 V at 1.95–2.04 Å, 1 Mg at 1.96 Å
O ×1 at 0.7864 0.2762 0.0705; neighbours 3 V at 1.87–2.04 Å
O ×1 at 0.7835 0.0200 0.8186; neighbours 3 V at 1.87–1.98 Å
F ×1 at 0.2028 0.2240 0.4112; neighbours 3 V at 2.06–2.13 Å
F ×1 at 0.2189 0.9967 0.1584; neighbours 1 Mg at 1.95 Å, 3 V at 2.04–2.18 Å
F ×1 at 0.3005 0.2441 0.9161; neighbours 3 V at 2.01–2.15 Å
F ×1 at 0.2951 0.9815 0.6653; neighbours 3 V at 2.06–2.09 Å
F ×1 at 0.7355 0.7637 0.0899; neighbours 3 V at 2.08–2.16 Å, 1 Mg at 2.15 Å
F ×1 at 0.7042 0.5210 0.8315; neighbours 3 V at 2.06–2.09 Å
F ×1 at 0.7727 0.4975 0.3348; neighbours 1 Mg at 1.91 Å, 3 V at 2.02–2.27 Å
F ×1 at 0.7933 0.7501 0.5878; neighbours 3 V at 2.04–2.09 Å
Volume 271.4 Å³ per formula unit, formation energy -66.62 eV per formula unit

Mg6AlHfO8
Space group P1 (No. 1), 16 atoms in the conventional cell
Cell: a = 4.111 Å, b = 4.179 Å, c = 10.115 Å, α = 82.50 °, β = 87.88 °, γ = 89.28 °
Hf ×1 at 0.3941 0.3992 0.9711; neighbours 4 O at 2.01–2.34 Å
Mg ×1 at 0.0123 0.0135 0.4985; neighbours 6 O at 2.00–2.44 Å
Mg ×1 at 0.5110 0.5140 0.5005; neighbours 6 O at 2.01–2.41 Å
Mg ×1 at 0.0278 0.5892 0.2640; neighbours 5 O at 2.03–2.13 Å
Mg ×1 at 0.9907 0.4458 0.7199; neighbours 5 O at 1.98–2.14 Å
Mg ×1 at 0.5317 0.0791 0.2926; neighbours 5 O at 2.05–2.25 Å
Mg ×1 at 0.4910 0.9471 0.7189; neighbours 6 O at 2.02–2.11 Å
Al ×1 at 0.9405 0.9417 0.9296; neighbours 4 O at 1.79–2.32 Å
O ×1 at 0.0303 0.0766 0.2989; neighbours 5 Mg at 2.00–2.13 Å
O ×1 at 0.9921 0.9297 0.7415; neighbours 1 Al at 1.91 Å, 5 Mg at 2.06–2.44 Å
O ×1 at 0.5270 0.5777 0.3001; neighbours 5 Mg at 2.01–2.10 Å
O ×1 at 0.4918 0.4425 0.7405; neighbours 5 Mg at 2.05–2.41 Å, 1 Hf at 2.34 Å
O ×1 at 0.0360 0.6313 0.0620; neighbours 1 Al at 1.79 Å, 1 Hf at 2.01 Å, 1 Mg at 2.03 Å
O ×1 at 0.0094 0.5053 0.5226; neighbours 5 Mg at 1.98–2.11 Å
O ×1 at 0.5037 0.8985 0.9221; neighbours 2 Al at 1.81–2.32 Å, 1 Mg at 2.04 Å, 2 Hf at 2.13–2.25 Å
O ×1 at 0.5106 0.0090 0.5172; neighbours 6 Mg at 2.02–2.25 Å
Volume 172.2 Å³ per formula unit, formation energy -44.36 eV per formula unit

Yb3Ir4Ge13
Space group Pm-3n (No. 223), 40 atoms in the conventional cell
Cell: a = 8.939 Å
Yb ×6 at 0.5000 0.0000 0.2500; neighbours 12 Ge at 3.13–3.22 Å, 4 Ir at 3.16 Å, 2 Yb at 4.47 Å
Ge ×2 at 0.0000 0.0000 0.0000
Ge ×24 at 0.3013 0.8567 0.0000; neighbours 2 Ir at 2.47 Å, 1 Ge at 2.56 Å, 3 Yb at 3.13–3.22 Å
Ir ×8 at 0.2500 0.7500 0.2500; neighbours 6 Ge at 2.47 Å, 3 Yb at 3.16 Å
Volume 357.1 Å³ per formula unit, formation energy -9.32 eV per formula unit
Same arrangement of atoms: Gd3Os4Ge13, Nd3Ru4Ge13, Lu3Os4Ge13, Nd3Rh4Ge13